# Relaxed crystal structures (computed, from a machine-learned potential, ±1.2 kcal/mol per atom)

### ZnIn3
Space group P-1 (No. 2), 8 atoms in the conventional cell
Cell: a = 5.505 Å, b = 6.144 Å, c = 6.440 Å, α = 61.67 °, β = 82.34 °, γ = 72.72 °
Zn ×2 at 0.7514 0.2111 0.0884; neighbours 8 In at 2.88–3.09 Å
In ×2 at 0.2531 0.3084 0.8715; neighbours 4 Zn at 3.01–3.09 Å, 7 In at 3.23–3.52 Å
In ×2 at 0.3137 0.2994 0.3676; neighbours 2 Zn at 2.89–3.01 Å, 8 In at 3.12–3.35 Å
In ×2 at 0.1847 0.8283 0.3708; neighbours 2 Zn at 2.88–3.05 Å, 9 In at 3.12–3.52 Å
Volume 91.5 Å³ per formula unit, formation energy 5 kcal/mol

---

### Na11W16O48
Space group P1 (No. 1), 75 atoms in the conventional cell
Cell: a = 6.627 Å, b = 10.816 Å, c = 12.690 Å, α = 90.02 °, β = 100.06 °, γ = 90.03 °
Na: neighbours 12 O at 2.49–2.93 Å
W: neighbours 6 O at 1.89–1.95 Å
O: neighbours 2 W at 1.89–1.95 Å, 2 to 4 Na at 2.49–2.93 Å
Volume 895.6 Å³ per formula unit, formation energy −3894 kcal/mol

---

### Li4Co2MnO7
Space group P-1 (No. 2), 28 atoms in the conventional cell
Cell: a = 2.846 Å, b = 4.956 Å, c = 16.952 Å, α = 84.45 °, β = 89.15 °, γ = 75.09 °
Li ×2 at 0.4065 0.1379 0.8527; neighbours 6 O at 2.00–2.21 Å
Li ×2 at 0.8353 0.2811 0.7103; neighbours 6 O at 1.96–2.18 Å
Li ×2 at 0.2775 0.4173 0.5652; neighbours 6 O at 1.99–2.26 Å
Li ×1 at 0.0000 0.0000 0.0000; neighbours 6 O at 2.05–2.13 Å
Li ×1 at 0.0000 0.0000 0.5000; neighbours 6 O at 1.99–2.11 Å
Mn ×2 at 0.6921 0.5759 0.9259; neighbours 6 O at 1.89–2.15 Å
Co ×2 at 0.1093 0.7161 0.7824; neighbours 6 O at 1.89–1.95 Å
Co ×2 at 0.5603 0.8477 0.6383; neighbours 6 O at 1.77–1.96 Å
O ×2 at 0.0180 0.8481 0.8867; neighbours 2 Mn at 1.89–2.12 Å, 1 Co at 1.93 Å, 3 Li at 2.00–2.13 Å
O ×2 at 0.5009 0.9617 0.7465; neighbours 3 Co at 1.90–1.96 Å, 3 Li at 2.06–2.18 Å
O ×2 at 0.9573 0.0978 0.6117; neighbours 2 Co at 1.87–1.90 Å, 4 Li at 1.96–2.26 Å
O ×2 at 0.3599 0.2895 0.4551; neighbours 1 Co at 1.77 Å, 5 Li at 1.99–2.11 Å
O ×2 at 0.8306 0.4009 0.3207; neighbours 3 Co at 1.89–1.94 Å, 3 Li at 2.06–2.20 Å
O ×2 at 0.2745 0.5403 0.1811; neighbours 2 Co at 1.93–1.95 Å, 1 Mn at 1.95 Å, 3 Li at 2.06–2.21 Å
O ×2 at 0.6261 0.7015 0.0329; neighbours 3 Mn at 1.91–2.15 Å, 3 Li at 2.05–2.16 Å
Volume 115.0 Å³ per formula unit, formation energy −594 kcal/mol

# Relaxed crystal structure (±0.03 eV/atom)

Li7W5O16
Space group Cm (No. 8), 56 atoms in the conventional cell
Cell: a = 10.212 Å, b = 5.793 Å, c = 9.487 Å, β = 90.81 °
Li ×4 at 0.9283 0.2549 0.2063
Li ×2 at 0.8245 0.5000 0.9097
Li ×2 at 0.5115 0.5000 0.9953
Li ×2 at 0.8914 0.0000 0.4541
Li ×2 at 0.8413 0.0000 0.7241
Li ×2 at 0.6507 0.0000 0.3921
W ×2 at 0.8377 0.5000 0.4692
W ×2 at 0.6873 0.5000 0.2450
W ×2 at 0.6784 0.0000 0.0034
W ×4 at 0.5851 0.7775 0.7061
O ×4 at 0.9254 0.2628 0.5963
O ×2 at 0.9750 0.5000 0.3562
O ×2 at 0.8173 0.5000 0.1143
O ×2 at 0.5192 0.5000 0.3076
O ×2 at 0.5108 0.5000 0.8062
O ×4 at 0.7609 0.2415 0.3539
O ×2 at 0.8364 0.0000 0.0777
O ×2 at 0.6778 0.5000 0.6006
O ×4 at 0.7265 0.7806 0.8463
O ×2 at 0.6805 0.0000 0.5868
O ×4 at 0.5995 0.7582 0.0967
O ×2 at 0.5088 0.0000 0.8543
Volume 280.6 Å³ per formula unit, formation energy -2.257 eV/atom